Relaxed crystal structures (calculated, machine-learned potential, ±1.2 kcal/mol per atom)

### UN2O8
Space group P-1 (No. 2), 11 atoms in the conventional cell
Cell: a = 4.060 Å, b = 5.584 Å, c = 8.350 Å, α = 75.94 °, β = 81.84 °, γ = 72.79 °
U ×1; neighbours 6 O at 1.76–2.45 Å
N ×2; neighbours 2 O at 1.18–1.34 Å
O ×2; neighbours 1 N at 1.34 Å, 2 U at 2.39–2.45 Å
O ×2; neighbours 1 N at 1.18 Å
O ×2; neighbours 1 U at 1.76 Å
O ×2; neighbours 1 O at 1.21 Å
Volume 174.9 Å³ per formula unit, formation energy -277 kcal/mol

### KBiF4
Space group Fd-3m (No. 227), 96 atoms in the conventional cell
Cell: a = 11.613 Å
K ×16; neighbours 8 F at 2.51–2.74 Å
Bi ×16; neighbours 8 F at 2.33–2.51 Å
F ×8; neighbours 4 K at 2.51 Å
F ×48; neighbours 2 Bi at 2.33 Å, 2 K at 2.74 Å
F ×8; neighbours 4 Bi at 2.51 Å
Volume 97.9 Å³ per formula unit, formation energy -354 kcal/mol
Same arrangement of atoms: CeZrO4

### Zn3FeS4
Space group R3m (No. 160), 24 atoms in the conventional cell
Cell: a = 3.821 Å, c = 37.542 Å
Zn ×3; neighbours 4 S at 2.34 Å
Zn ×3; neighbours 4 S at 2.34 Å
Zn ×3; neighbours 4 S at 2.34 Å
Fe ×3; neighbours 4 S at 2.35 Å
S ×3; neighbours 4 Zn at 2.34 Å
S ×3; neighbours 4 Zn at 2.34 Å
S ×3; neighbours 1 Zn at 2.34 Å, 3 Fe at 2.35 Å
S ×3; neighbours 3 Zn at 2.34 Å, 1 Fe at 2.36 Å
Volume 158.2 Å³ per formula unit, formation energy -165 kcal/mol
Same arrangement of atoms: Ga4Bi3As, BeZn3S4, Cd4Te3Se, Mn3CdTe4

### Li7MnB3O9
Space group P-1 (No. 2), 80 atoms in the conventional cell
Cell: a = 8.245 Å, b = 9.156 Å, c = 11.131 Å, α = 71.56 °, β = 79.83 °, γ = 71.65 °
Li ×2; neighbours 4 O at 1.89–2.32 Å
Li ×2; neighbours 4 O at 1.89–2.14 Å
Li ×2; neighbours 4 O at 1.89–1.97 Å
Li ×2; neighbours 4 O at 1.92–1.96 Å
Li ×2; neighbours 4 O at 1.92–1.98 Å
Li ×2; neighbours 4 O at 1.92–2.00 Å
Li ×2; neighbours 4 O at 1.89–2.03 Å
Li ×2; neighbours 4 O at 1.91–2.01 Å
Li ×2; neighbours 5 O at 1.92–2.19 Å
Li ×2; neighbours 5 O at 1.89–2.09 Å
Li ×2; neighbours 4 O at 1.89–1.98 Å
Li ×2; neighbours 4 O at 1.91–2.16 Å
Li ×2; neighbours 4 O at 1.92–2.00 Å
Li ×2; neighbours 3 O at 1.89 Å
Mn ×2; neighbours 4 O at 2.02–2.07 Å
Mn ×2; neighbours 4 O at 2.02–2.06 Å
B ×2; neighbours 3 O at 1.37 Å
B ×2; neighbours 3 O at 1.37–1.39 Å
B ×2; neighbours 3 O at 1.36–1.39 Å
B ×2; neighbours 3 O at 1.37–1.39 Å
B ×2; neighbours 3 O at 1.36–1.40 Å
B ×2; neighbours 3 O at 1.37 Å
O ×2; neighbours 1 B at 1.38 Å, 2 Li at 1.96 Å, 1 Mn at 2.06 Å
O ×2; neighbours 1 B at 1.37 Å, 4 Li at 1.89–2.16 Å
O ×2; neighbours 1 B at 1.38 Å, 2 Li at 1.91 Å, 1 Mn at 2.02 Å
O ×2; neighbours 1 B at 1.37 Å, 4 Li at 1.90–2.19 Å
O ×2; neighbours 1 B at 1.38 Å, 2 Li at 1.92 Å, 1 Mn at 2.03 Å
O ×2; neighbours 1 B at 1.39 Å, 2 Li at 1.92–1.96 Å, 1 Mn at 2.06 Å
O ×2; neighbours 1 B at 1.39 Å, 5 Li at 1.90–2.14 Å
O ×2; neighbours 1 B at 1.37 Å, 4 Li at 1.91–2.05 Å
O ×2; neighbours 1 B at 1.39 Å, 5 Li at 1.92–2.16 Å
O ×2; neighbours 1 B at 1.37 Å, 4 Li at 1.93–2.05 Å
O ×2; neighbours 1 B at 1.39 Å, 2 Li at 1.91 Å, 1 Mn at 2.07 Å
O ×2; neighbours 1 B at 1.36 Å, 3 Li at 1.89–1.92 Å
O ×2; neighbours 1 B at 1.39 Å, 4 Li at 1.89–2.09 Å
O ×2; neighbours 1 B at 1.40 Å, 3 Li at 1.89–2.32 Å, 1 Mn at 2.03 Å
O ×2; neighbours 1 B at 1.38 Å, 2 Li at 1.92–1.97 Å, 1 Mn at 2.06 Å
O ×2; neighbours 1 B at 1.36 Å, 3 Li at 1.89–1.91 Å
O ×2; neighbours 1 B at 1.37 Å, 4 Li at 1.96–2.03 Å
O ×2; neighbours 1 B at 1.39 Å, 2 Li at 1.89–1.92 Å, 1 Mn at 2.02 Å
Volume 188.5 Å³ per formula unit, formation energy -1157 kcal/mol

### Na3AuO2
Space group P4_2/mnm (No. 136), 24 atoms in the conventional cell
Cell: a = 9.655 Å, c = 4.552 Å
Na ×4; neighbours 2 O at 2.23 Å
Na ×8; neighbours 4 O at 2.31–2.35 Å
Au ×4; neighbours 2 O at 2.00 Å
O ×8; neighbours 1 Au at 2.00 Å, 5 Na at 2.23–2.35 Å
Volume 106.1 Å³ per formula unit, formation energy -166 kcal/mol
Same arrangement of atoms: Na3CuO2

### Zr7Sb4
Space group P2_1/c (No. 14), 44 atoms in the conventional cell
Cell: a = 8.460 Å, b = 11.108 Å, c = 11.080 Å, β = 111.89 °
Zr ×4; neighbours 5 Sb at 2.93–3.61 Å, 11 Zr at 3.14–4.18 Å
Zr ×4; neighbours 5 Sb at 2.84–3.15 Å, 10 Zr at 3.08–4.18 Å
Zr ×4; neighbours 6 Sb at 2.86–3.02 Å, 9 Zr at 3.16–3.98 Å
Zr ×4; neighbours 5 Sb at 2.87–3.15 Å, 10 Zr at 3.16–4.02 Å
Zr ×4; neighbours 6 Sb at 2.94–3.04 Å, 9 Zr at 3.35–3.76 Å
Zr ×4; neighbours 5 Sb at 2.93–3.26 Å, 10 Zr at 3.08–4.02 Å
Zr ×4; neighbours 4 Sb at 2.85–2.95 Å, 10 Zr at 3.16–3.76 Å
Sb ×4; neighbours 8 Zr at 2.86–3.04 Å
Sb ×4; neighbours 10 Zr at 2.89–3.61 Å
Sb ×4; neighbours 9 Zr at 2.84–3.26 Å
Sb ×4; neighbours 9 Zr at 2.85–3.10 Å
Volume 241.5 Å³ per formula unit, formation energy -208 kcal/mol